## Crystal structure (calculated, ±3 kJ/mol per atom)

K3Sm4Cu5Te10
Space group Pmn2_1 (No. 31), 44 atoms in the conventional cell
Cell: a = 4.329 Å, b = 16.517 Å, c = 17.818 Å
K ×2 at 0.5000 0.5806 0.3332; neighbours 7 Te at 3.49–3.77 Å, 3 K at 4.00–4.33 Å, 4 Sm at 4.40–4.97 Å
K ×2 at 0.5000 0.9235 0.6583; neighbours 7 Te at 3.43–3.62 Å, 2 Cu at 3.65 Å, 3 K at 4.10–4.33 Å, 4 Sm at 4.15–4.94 Å
K ×2 at 0.5000 0.7490 0.4943; neighbours 8 Te at 3.52–4.01 Å, 4 K at 4.00–4.33 Å, 2 Sm at 4.81–4.89 Å
Sm ×2 at 0.5000 0.8152 0.2167; neighbours 6 Te at 3.03–3.17 Å, 3 Cu at 3.13–3.55 Å, 2 Sm at 4.33 Å, 3 K at 4.40–4.94 Å
Sm ×2 at 0.5000 0.6851 0.7849; neighbours 6 Te at 2.97–3.14 Å, 5 Cu at 3.14–3.52 Å, 2 Sm at 4.33 Å, 3 K at 4.54–4.97 Å
Sm ×2 at 0.5000 0.0363 0.4501; neighbours 6 Te at 3.02–3.20 Å, 5 Cu at 3.19–3.70 Å, 2 K at 4.15–4.81 Å, 2 Sm at 4.33 Å
Sm ×2 at 0.5000 0.4601 0.5538; neighbours 6 Te at 3.03–3.13 Å, 4 Cu at 3.57–3.60 Å, 2 Sm at 4.33 Å, 2 K at 4.41–4.89 Å
Cu ×2 at 0.5000 0.8112 0.0413; neighbours 1 Cu at 2.56 Å, 4 Te at 2.62–2.68 Å, 3 Sm at 3.13–3.70 Å
Cu ×2 at 0.5000 0.6824 0.9613; neighbours 1 Cu at 2.56 Å, 4 Te at 2.60–2.76 Å, 3 Sm at 3.14–3.60 Å
Cu ×2 at 0.5000 0.0872 0.8464; neighbours 4 Te at 2.66–2.70 Å, 4 Sm at 3.50–3.55 Å
Cu ×2 at 0.5000 0.4074 0.1547; neighbours 4 Te at 2.65–2.80 Å, 4 Sm at 3.52–3.57 Å
Cu ×2 at 0.5000 0.1531 0.3075; neighbours 4 Te at 2.64–2.78 Å, 3 Sm at 3.19–3.46 Å, 2 K at 3.65 Å
Te ×2 at 0.5000 0.3802 0.3970; neighbours 2 Cu at 2.66 Å, 3 Sm at 3.09–3.14 Å, 1 K at 3.50 Å
Te ×2 at 0.5000 0.1217 0.6017; neighbours 2 Cu at 2.66 Å, 3 Sm at 3.05–3.16 Å, 1 K at 3.43 Å
Te ×2 at 0.5000 0.8334 0.8956; neighbours 4 Cu at 2.62–2.76 Å, 3 Sm at 3.14–3.20 Å
Te ×2 at 0.5000 0.6646 0.1064; neighbours 2 Cu at 2.60–2.68 Å, 3 Sm at 3.13–3.17 Å
Te ×2 at 0.5000 0.2408 0.1839; neighbours 2 Cu at 2.64–2.80 Å, 2 Sm at 3.07 Å, 4 K at 3.50–4.01 Å
Te ×2 at 0.5000 0.2461 0.8212; neighbours 1 Cu at 2.66 Å, 2 Sm at 3.03 Å, 4 K at 3.59–3.77 Å
Te ×2 at 0.5000 0.0813 0.9957; neighbours 1 Cu at 2.66 Å, 2 Sm at 3.02 Å, 4 K at 3.54–3.62 Å
Te ×2 at 0.5000 0.4181 0.0065; neighbours 1 Cu at 2.65 Å, 2 Sm at 3.07 Å, 4 K at 3.52–3.77 Å
Te ×2 at 0.5000 0.9861 0.2862; neighbours 3 Cu at 2.70–2.78 Å, 2 Sm at 3.04–3.08 Å, 2 K at 3.48 Å
Te ×2 at 0.5000 0.5228 0.7136; neighbours 2 Cu at 2.67 Å, 2 Sm at 2.97–3.03 Å, 2 K at 3.49 Å
Volume 637.0 Å³ per formula unit, formation energy -2404 kJ/mol